## Crystal structures of Ag2MgCo6H4P6O24 (calculated, from a machine-learned potential, ±7 kcal/mol)

a) P1, 467.3 Å³ per formula unit, relative energy 13.0 kcal/mol; a = 6.407 Å, b = 8.826 Å, c = 8.923 Å, α = 84.8 °, β = 73.6 °, γ = 75.0 °
   Mg: 5 O at 1.94–2.21 Å
   Co: 3 to 6 O at 1.93–2.45 Å, 0 to 1 Ag at 2.47 Å
   Ag: 2 to 3 O at 2.34–2.74 Å, 1 Ag at 2.67 Å, 0 to 1 Co at 2.47 Å
   P: 4 O at 1.50–1.62 Å
   H: 1 O at 0.99–1.01 Å
   O: 1 P at 1.50–1.62 Å, 0 to 2 Co at 1.93–2.45 Å, 0 to 1 H at 0.99–1.01 Å, 0 to 2 Ag at 2.34–2.74 Å, 0 to 1 Mg at 1.94–2.21 Å

b) P1, 476.1 Å³ per formula unit, relative energy 10.9 kcal/mol; a = 6.319 Å, b = 8.959 Å, c = 9.012 Å, α = 83.1 °, β = 77.2 °, γ = 73.5 °
   Mg: 4 O at 1.99–2.08 Å
   Co: 4 to 6 O at 1.94–2.31 Å
   Ag: 2 O at 2.41–2.65 Å, 1 Ag at 2.61 Å
   P: 4 O at 1.50–1.62 Å
   H: 1 O at 0.98–1.03 Å
   O: 1 P at 1.50–1.62 Å, 0 to 1 Mg at 1.99–2.08 Å, 0 to 2 Co at 1.94–2.31 Å, 0 to 1 H at 0.98–1.03 Å, 0 to 2 Ag at 2.41–2.65 Å

c) P1, 472.9 Å³ per formula unit, relative energy 2.0 kcal/mol; a = 6.309 Å, b = 8.926 Å, c = 8.962 Å, α = 84.0 °, β = 77.2 °, γ = 74.1 °
   Mg: 6 O at 1.95–2.50 Å
   Co: 4 to 6 O at 1.96–2.53 Å, 0 to 1 Ag at 2.62 Å
   Ag: 2 O at 2.36–2.64 Å, 1 Ag at 2.63 Å, 0 to 1 Co at 2.62 Å
   P: 4 O at 1.50–1.62 Å
   H: 1 O at 0.98–1.03 Å
   O: 1 P at 1.50–1.62 Å, 0 to 1 Mg at 1.95–2.50 Å, 0 to 2 Co at 1.96–2.53 Å, 0 to 1 H at 0.98–1.03 Å, 0 to 2 Ag at 2.36–2.64 Å

d) P1, 443.8 Å³ per formula unit, relative energy 45.9 kcal/mol; a = 6.578 Å, b = 8.593 Å, c = 8.628 Å, α = 91.4 °, β = 107.6 °, γ = 106.0 °
   Mg: 5 O at 1.96–2.23 Å
   Co: 5 to 6 O at 2.02–2.52 Å, 0 to 1 Co at 2.58 Å
   Ag: 3 to 7 O at 2.21–2.74 Å
   P: 4 O at 1.51–1.59 Å
   H: 1 O at 1.00–1.04 Å
   O: 1 P at 1.51–1.59 Å, 1 to 2 Co at 2.02–2.52 Å, 0 to 1 H at 1.00–1.04 Å, 0 to 2 Ag at 2.21–2.74 Å, 0 to 1 Mg at 1.96–2.23 Å

e) P1, 450.3 Å³ per formula unit, relative energy 0.0 kcal/mol; a = 6.374 Å, b = 8.066 Å, c = 9.531 Å, α = 92.3 °, β = 107.3 °, γ = 104.2 °
   Mg: 5 O at 2.08–2.19 Å
   Co: 5 to 6 O at 2.03–2.28 Å
   Ag: 3 O at 2.51–2.72 Å, 1 Ag at 2.63 Å
   P: 4 O at 1.49–1.63 Å
   H: 1 O at 1.00–1.02 Å
   O: 1 P at 1.49–1.63 Å, 0 to 2 Co at 2.03–2.28 Å, 0 to 1 H at 1.00–1.02 Å, 0 to 1 Mg at 2.08–2.19 Å, 0 to 1 Ag at 2.51–2.72 Å

f) P1, 464.9 Å³ per formula unit, relative energy 17.3 kcal/mol; a = 6.348 Å, b = 8.812 Å, c = 8.987 Å, α = 83.2 °, β = 72.8 °, γ = 75.8 °
   Mg: 6 O at 1.99–2.25 Å
   Co: 4 to 6 O at 1.93–2.52 Å, 0 to 1 Ag at 2.57 Å
   Ag: 2 to 3 O at 2.35–2.75 Å, 1 Ag at 2.62 Å, 0 to 1 Co at 2.57 Å
   P: 4 O at 1.50–1.62 Å
   H: 1 O at 0.99–1.02 Å
   O: 1 P at 1.50–1.62 Å, 0 to 2 Co at 1.93–2.52 Å, 0 to 1 H at 0.99–1.02 Å, 0 to 1 Mg at 1.99–2.25 Å, 0 to 2 Ag at 2.35–2.75 Å


## Crystal structures of Ag2MgFeSnS4 (±7 meV/atom)

1) P1, 189.8 Å³ per formula unit, energy above the lowest 36 meV/atom
   Mg: 4 S at 2.46–2.52 Å
   Fe: 4 S at 2.35–2.44 Å
   Ag: 4 S at 2.43–2.82 Å
   Sn: 4 S at 2.68–3.15 Å
   S: 1 Fe at 2.35–2.44 Å, 1 Mg at 2.46–2.52 Å, 1 Sn at 2.68–3.15 Å, 2 Ag at 2.43–2.82 Å

2) P1, 207.2 Å³ per formula unit, energy above the lowest 0 meV/atom
   Mg: 4 S at 2.40–2.49 Å
   Fe: 4 S at 2.27–2.52 Å
   Ag: 3 to 4 S at 2.43–3.02 Å
   Sn: 3 S at 2.59–2.69 Å
   S: 1 Mg at 2.40–2.49 Å, 1 to 2 Ag at 2.43–3.02 Å, 1 Fe at 2.27–2.52 Å, 0 to 1 Sn at 2.59–2.69 Å


## Crystal structures of Ag2MgHg2O4 (±1.4 kcal/mol)

a) P1, 166.1 Å³ per formula unit, relative energy 6.8 kcal/mol; a = 3.467 Å, b = 5.987 Å, c = 8.593 Å, α = 72.2 °, β = 80.3 °, γ = 80.3 °
   Mg: 4 O at 1.94–1.99 Å
   Ag: 2 O at 2.03–2.14 Å
   Hg: 3 to 4 O at 1.99–2.56 Å
   O: 0 to 2 Mg at 1.94–1.99 Å, 1 to 2 Hg at 1.99–2.56 Å, 1 Ag at 2.03–2.14 Å

b) P1, 157.1 Å³ per formula unit, relative energy 0.0 kcal/mol; a = 3.430 Å, b = 6.579 Å, c = 7.596 Å, α = 70.1 °, β = 77.3 °, γ = 83.7 °
   Mg: 4 O at 1.95–2.01 Å
   Ag: 2 to 3 O at 2.07–2.76 Å
   Hg: 2 to 4 O at 1.97–2.61 Å
   O: 0 to 2 Mg at 1.95–2.01 Å, 1 to 2 Hg at 1.97–2.61 Å, 0 to 2 Ag at 2.07–2.76 Å


## Crystal structures of Ag2MgHo2W4O16 (±16 kJ/mol)

1) P1, 318.5 Å³ per formula unit, energy above the lowest 97.0 kJ/mol
   Ho: 7 O at 2.28–2.42 Å
   Mg: 5 O at 1.95–2.08 Å
   Ag: 5 O at 2.22–2.73 Å
   W: 6 O at 1.75–2.22 Å
   O: 1 to 3 W at 1.75–2.22 Å, 0 to 1 Ho at 2.28–2.42 Å, 0 to 1 Ag at 2.22–2.73 Å, 0 to 1 Mg at 1.95–2.08 Å
2) P1, 313.9 Å³ per formula unit, energy above the lowest 0.0 kJ/mol
   Ho: 6 to 7 O at 2.18–2.52 Å
   Mg: 5 O at 2.01–2.16 Å
   Ag: 5 to 7 O at 2.19–2.76 Å
   W: 6 O at 1.77–2.22 Å, 0 to 1 W at 2.65 Å
   O: 1 to 3 W at 1.77–2.22 Å, 0 to 1 Ho at 2.18–2.52 Å, 0 to 1 Ag at 2.19–2.76 Å, 0 to 1 Mg at 2.01–2.16 Å
3) C2/m, 313.0 Å³ per formula unit, energy above the lowest 114.3 kJ/mol
   Ho: 8 O at 2.28–2.62 Å
   Mg: 6 O at 1.96–2.32 Å
   Ag: 4 O at 2.23–2.58 Å
   W: 6 O at 1.77–2.16 Å
   O: 1 to 3 W at 1.77–2.16 Å, 0 to 2 Ho at 2.28–2.62 Å, 0 to 1 Mg at 1.96–2.32 Å, 0 to 1 Ag at 2.23–2.58 Å
4) P1, 308.9 Å³ per formula unit, energy above the lowest 66.1 kJ/mol
   Ho: 8 O at 2.21–2.69 Å
   Mg: 5 O at 1.96–2.24 Å
   Ag: 3 to 5 O at 2.19–2.69 Å
   W: 6 O at 1.74–2.24 Å
   O: 1 to 3 W at 1.74–2.24 Å, 0 to 2 Ho at 2.21–2.69 Å, 0 to 1 Ag at 2.19–2.69 Å, 0 to 1 Mg at 1.96–2.24 Å
5) P1, 314.6 Å³ per formula unit, energy above the lowest 139.0 kJ/mol
   Ho: 7 O at 2.20–2.42 Å
   Mg: 4 O at 1.95–2.03 Å
   Ag: 5 O at 2.23–2.74 Å, 1 Ag at 2.68 Å
   W: 6 O at 1.75–2.25 Å
   O: 0 to 1 Mg at 1.95–2.03 Å, 1 to 3 W at 1.75–2.25 Å, 0 to 1 Ho at 2.20–2.42 Å, 0 to 2 Ag at 2.23–2.74 Å


## Crystal structures of Ag2MgLa2Ti2O8 (±7 meV/atom)

a) Imm2, 204.4 Å³ per formula unit, energy above the lowest 0 meV/atom; a = 3.737 Å, b = 29.270 Å, c = 3.737 Å
   La: 9 O at 2.40–2.69 Å
   Mg: 2 O at 1.98 Å
   Ti: 6 O at 1.77–2.65 Å
   Ag: 2 O at 2.53 Å, 1 Ag at 2.63 Å
   O: 1 to 2 Ti at 1.77–2.65 Å, 0 to 1 Mg at 1.98 Å, 0 to 2 Ag at 2.53 Å, 0 to 5 La at 2.40–2.69 Å

b) C2, 239.7 Å³ per formula unit, energy above the lowest 193 meV/atom; a = 5.502 Å, b = 5.500 Å, c = 15.844 Å, β = 90.7 °
   La: 8 O at 2.40–2.66 Å
   Mg: 4 O at 1.94 Å
   Ti: 5 O at 1.64–2.06 Å
   Ag: 1 O at 2.34 Å
   O: 0 to 2 Ti at 1.64–2.06 Å, 0 to 1 Ag at 2.34 Å, 0 to 2 Mg at 1.94 Å, 0 to 4 La at 2.40–2.66 Å

c) Pmm2, 216.7 Å³ per formula unit, energy above the lowest 26 meV/atom; a = 3.654 Å, b = 3.692 Å, c = 16.063 Å
   La: 9 O at 2.35–2.66 Å
   Mg: 2 O at 2.01 Å
   Ti: 5 to 6 O at 1.75–2.66 Å
   Ag: 0 to 1 O at 2.21 Å
   O: 0 to 2 Ti at 1.75–2.66 Å, 0 to 1 Ag at 2.21 Å, 0 to 2 Mg at 2.01 Å, 0 to 5 La at 2.35–2.66 Å


## Crystal structures of Ag2MgLa2Ti3O10 (±3 kcal/mol)

a) Pmm2, 230.0 Å³ per formula unit, relative energy 0.0 kcal/mol; a = 3.838 Å, b = 15.608 Å, c = 3.840 Å
   La: 12 O at 2.51–2.86 Å
   Mg: 2 O at 1.97 Å
   Ti: 6 O at 1.76–2.25 Å
   Ag: 2 O at 2.51 Å, 1 Ag at 2.62 Å
   O: 1 to 2 Ti at 1.76–2.25 Å, 0 to 1 Mg at 1.97 Å, 0 to 2 Ag at 2.51 Å, 0 to 4 La at 2.51–2.86 Å
b) P1, 268.9 Å³ per formula unit, relative energy 50.8 kcal/mol; a = 3.708 Å, b = 3.719 Å, c = 19.615 Å, α = 93.9 °, β = 95.0 °, γ = 90.0 °
   La: 8 O at 2.36–2.77 Å
   Mg: 5 O at 1.93–2.02 Å
   Ti: 5 O at 1.64–2.00 Å
   Ag: 1 to 2 O at 2.34–2.42 Å
   O: 0 to 2 Ti at 1.64–2.00 Å, 0 to 2 Ag at 2.34–2.42 Å, 0 to 4 La at 2.36–2.77 Å, 0 to 2 Mg at 1.93–2.02 Å